# Mixtures of solids and their lowest-energy products at 0 K (computed, machine-learned potential)

Pm2Se3 + Sn: no products of lower energy found

HfBr4 + Pb: no products of lower energy found